# Median bond lengths in relaxed crystals (calculated, from a machine-learned potential)

- Co(IV)–O: neighbours 4, average length, median 1.80 Å, average length, middle 80% 1.77–1.83 Å, crystals 35, example Li8CoO6
- Co(IV)–O: neighbours 5, average length, median 1.83 Å, average length, middle 80% 1.73–1.94 Å, crystals 9, example ZnCo4O9
- Co(IV)–O: neighbours 6, average length, median 1.88 Å, average length, middle 80% 1.85–1.93 Å, crystals 101, example LiCo2P3O12